# Crystal structure (computed, from a machine-learned potential, ±0.6 kJ/mol per atom)

Co
Space group Im-3m (No. 229), 2 atoms in the conventional cell
Cell: a = 2.800 Å
Co ×2 at 0.0000 0.0000 0.0000; neighbours 14 Co at 2.42–2.80 Å
Volume 11.0 Å³ per formula unit, formation energy 3 kJ/mol

* * *

# Crystal structures (±0.05 eV/atom)

### Co
Space group P6_3/mmc (No. 194), 46 atoms in the conventional cell
Cell: a = 7.849 Å, c = 9.506 Å
Co ×4 at 0.0000 0.0000 0.3735; neighbours 14 Co at 2.35–3.26 Å
Co ×12 at 0.1650 0.8350 0.5153; neighbours 14 Co at 2.26–3.41 Å
Co ×6 at 0.4482 0.2241 0.2500; neighbours 14 Co at 2.37–3.26 Å
Co ×12 at 0.4856 0.5144 0.1219; neighbours 13 Co at 2.35–2.60 Å
Co ×6 at 0.8436 0.1564 0.7500; neighbours 15 Co at 2.41–3.12 Å
Co ×4 at 0.6667 0.3333 0.4659; neighbours 13 Co at 2.30–2.70 Å
Co ×2 at 0.6667 0.3333 0.7500; neighbours 17 Co at 2.40–3.41 Å
Volume 11.0 Å³ per formula unit, formation energy 0.083 eV/atom

### Co
Space group P6_3/mmc (No. 194), 2 atoms in the conventional cell
Cell: a = 2.484 Å, c = 4.024 Å
Co ×2 at 0.3333 0.6667 0.2500; neighbours 12 Co at 2.47 Å
Volume 10.7 Å³ per formula unit, formation energy 0.000 eV/atom
Same arrangement of atoms: Tc, Be, Sc, Al

### Co
Space group Fm-3m (No. 225), 4 atoms in the conventional cell
Cell: a = 3.510 Å
Co ×4 at 0.0000 0.0000 0.0000; neighbours 12 Co at 2.48 Å
Volume 10.8 Å³ per formula unit, formation energy 0.009 eV/atom
Same arrangement of atoms: Fe, Pb, Li, Cd

### CrCo3
Space group P-6m2 (No. 187), 4 atoms in the conventional cell
Cell: a = 2.501 Å, c = 8.062 Å
Cr ×1 at 0.6667 0.3333 0.0000; neighbours 6 Co at 2.49 Å, 6 Cr at 2.50 Å
Co ×1 at 0.6667 0.3333 0.5000; neighbours 12 Co at 2.47–2.50 Å
Co ×2 at 0.3333 0.6667 0.2518; neighbours 9 Co at 2.47–2.50 Å, 3 Cr at 2.49 Å
Volume 43.7 Å³ per formula unit, formation energy 0.121 eV/atom
Same arrangement of atoms: Ag3Pb

### Cr2Co
Space group Fd-3m (No. 227), 24 atoms in the conventional cell, origin choice 2
Cell: a = 6.562 Å
Cr ×16 at 0.7500 0.7500 0.5000; neighbours 6 Cr at 2.32 Å, 6 Co at 2.72 Å
Co ×8 at 0.6250 0.6250 0.1250; neighbours 12 Cr at 2.72 Å, 4 Co at 2.84 Å
Volume 35.3 Å³ per formula unit, formation energy 0.370 eV/atom
Same arrangement of atoms: KBi2, ZrMn2, NpFe2, MgZn2

### CrCo3
Space group P6_3/mmc (No. 194), 8 atoms in the conventional cell
Cell: a = 4.976 Å, c = 3.985 Å
Cr ×2 at 0.3333 0.6667 0.7500; neighbours 12 Co at 2.46–2.49 Å
Co ×6 at 0.8347 0.1653 0.7500; neighbours 8 Co at 2.45–2.51 Å, 4 Cr at 2.46–2.49 Å
Volume 42.7 Å³ per formula unit, formation energy 0.060 eV/atom
Same arrangement of atoms: NaTb3, MgSn3, Na3Ca, Ni3As